## Crystal structures of Mg14WBO16 (calculated, ±20 kJ/mol)

a) P4mm, 304.3 Å³ per formula unit, energy above the lowest 9.6 kJ/mol; a = 8.542 Å, c = 4.171 Å
   Mg: 6 O at 1.94–2.25 Å
   B: 1 O at 1.33 Å
   W: 6 O at 2.09–2.12 Å
   O: 4 to 6 Mg at 1.94–2.25 Å, 0 to 2 W at 2.09–2.12 Å, 0 to 1 B at 1.33 Å
b) Pmm2, 304.0 Å³ per formula unit, energy above the lowest 0.0 kJ/mol; a = 8.521 Å, b = 8.566 Å, c = 4.165 Å
   Mg: 6 O at 1.94–2.31 Å
   B: 1 O at 1.34 Å
   W: 6 O at 2.05–2.15 Å
   O: 4 to 6 Mg at 1.94–2.31 Å, 0 to 2 W at 2.05–2.15 Å, 0 to 1 B at 1.34 Å

* * *

## Crystal structures of W2FeB2 (±7 meV/atom)

a) P4/mbm, 52.2 Å³ per formula unit, energy above the lowest 29 meV/atom
   Fe: 4 B at 2.32 Å, 8 W at 2.64 Å, 2 Fe at 3.16 Å
   B: 1 B at 1.83 Å, 6 W at 2.32 Å, 2 Fe at 2.32 Å
   W: 6 B at 2.32 Å, 4 Fe at 2.64 Å, 7 W at 2.90–3.16 Å

b) Immm, 51.3 Å³ per formula unit, energy above the lowest 0 meV/atom
   Fe: 4 B at 2.08 Å, 8 W at 2.63–2.70 Å, 2 Fe at 3.16 Å
   B: 1 B at 1.87 Å, 2 Fe at 2.08 Å, 6 W at 2.33–2.50 Å
   W: 6 B at 2.33–2.50 Å, 4 Fe at 2.63–2.70 Å, 7 W at 2.86–3.16 Å

* * *

## Crystal structures of W2B5 (±1.1 kcal/mol)

a) R3m, 61.0 Å³ per formula unit, relative energy 0.0 kcal/mol
   B: 3 to 6 B at 1.62–1.93 Å, 2 to 6 W at 2.28–2.87 Å
   W: 10 to 12 B at 2.28–2.87 Å, 7 W at 3.00–3.21 Å
b) R3m, 60.9 Å³ per formula unit, relative energy 12.7 kcal/mol
   B: 3 to 6 B at 1.62–1.93 Å, 3 to 6 W at 2.28–2.87 Å
   W: 10 to 12 B at 2.28–2.87 Å, 7 W at 2.99–3.22 Å

* * *

## Crystal structures of BaW6O18 (±4 kcal/mol)

a) P-1, 333.5 Å³ per formula unit, relative energy 0.0 kcal/mol; a = 7.578 Å, b = 8.808 Å, c = 10.688 Å, α = 90.3 °, β = 110.8 °, γ = 90.1 °
   Ba: 15 O at 2.79–3.36 Å
   W: 6 O at 1.79–2.03 Å
   O: 2 W at 1.79–2.03 Å, 0 to 2 Ba at 2.79–3.36 Å
b) P31m, 356.4 Å³ per formula unit, relative energy 13.6 kcal/mol; a = 7.385 Å, c = 7.546 Å
   Ba: 6 O at 2.91 Å
   W: 6 O at 1.82–2.02 Å
   O: 2 W at 1.82–2.02 Å, 0 to 1 Ba at 2.91 Å

* * *

## Ba2MWO6 in Pn-3 (No. 201): M = Ce, Pr, Nd, Sm, Eu and Gd (±0.03 eV per atom)

compound  a (Å)  volume per formula unit (Å³)  M–O distance (Å)  formation energy (eV per formula unit)
Ba2CeWO6  8.535  155.4                         2.31              -30.52
Ba2PrWO6  8.524  154.8                         2.31              -30.49
Ba2NdWO6  8.503  153.7                         2.30              -30.62
Ba2SmWO6  8.461  151.4                         2.27              -30.84
Ba2EuWO6  8.520  154.6                         2.36              -30.03
Ba2GdWO6  8.427  149.6                         2.25              -31.04

* * *

## Crystal structures of Ba2MgW2O8 (±8 kJ/mol)

1) Cm, 175.9 Å³ per formula unit, relative energy 0.0 kJ/mol; a = 15.339 Å, b = 3.985 Å, c = 5.779 Å, β = 95.2 °
   Ba: 12 O at 2.60–3.59 Å
   Mg: 5 O at 1.92–2.18 Å
   W: 6 O at 1.80–2.18 Å
   O: 1 to 2 W at 1.80–2.18 Å, 2 to 4 Ba at 2.60–3.59 Å, 0 to 2 Mg at 1.92–2.18 Å

2) Pm, 203.1 Å³ per formula unit, relative energy 93.1 kJ/mol; a = 3.889 Å, b = 5.769 Å, c = 9.270 Å, β = 102.4 °
   Ba: 6 to 11 O at 2.60–3.02 Å
   Mg: 4 O at 1.93–1.97 Å
   W: 6 O at 1.87–2.08 Å
   O: 0 to 1 Mg at 1.93–1.97 Å, 1 to 2 W at 1.87–2.08 Å, 1 to 3 Ba at 2.60–3.02 Å

3) P1, 195.5 Å³ per formula unit, relative energy 140.9 kJ/mol; a = 3.937 Å, b = 5.619 Å, c = 8.991 Å, α = 88.8 °, β = 79.5 °, γ = 89.3 °
   Ba: 6 to 11 O at 2.56–3.31 Å
   Mg: 5 O at 2.02–2.30 Å
   W: 6 O at 1.78–2.11 Å
   O: 0 to 1 Mg at 2.02–2.30 Å, 1 to 2 W at 1.78–2.11 Å, 1 to 3 Ba at 2.56–3.31 Å

* * *

## Crystal structures of Ba2CaWO6 (±6 kJ/mol)

a) Fm-3m, 146.1 Å³ per formula unit, energy above the lowest 2.0 kJ/mol
   Ba: 12 O at 2.96 Å
   Ca: 6 O at 2.26 Å
   W: 6 O at 1.92 Å
   O: 1 W at 1.92 Å, 1 Ca at 2.26 Å, 4 Ba at 2.96 Å

b) C2/m, 146.1 Å³ per formula unit, energy above the lowest 0.2 kJ/mol
   Ba: 12 O at 2.74–3.20 Å
   Ca: 6 O at 2.28 Å
   W: 6 O at 1.92 Å
   O: 1 W at 1.92 Å, 1 Ca at 2.28 Å, 4 Ba at 2.83–3.10 Å
   O: 1 W at 1.92 Å, 1 Ca at 2.28 Å, 4 Ba at 2.74–3.20 Å

c) I4/m, 146.0 Å³ per formula unit, energy above the lowest 0.0 kJ/mol
   Ba: 12 O at 2.80–3.14 Å
   Ca: 6 O at 2.28 Å
   W: 6 O at 1.92 Å
   O: 1 W at 1.92 Å, 1 Ca at 2.28 Å, 4 Ba at 2.95 Å
   O: 1 W at 1.92 Å, 1 Ca at 2.28 Å, 4 Ba at 2.80–3.14 Å

d) Pn-3, 146.2 Å³ per formula unit, energy above the lowest 2.0 kJ/mol
   Ba: 12 O at 2.96 Å
   Ba: 12 O at 2.89–3.04 Å
   Ca: 6 O at 2.27 Å
   W: 6 O at 1.92 Å
   O: 1 W at 1.92 Å, 1 Ca at 2.27 Å, 4 Ba at 2.89–3.04 Å

* * *

## Crystal structures of Ba2MgMnWO6 (±7 kJ/mol)

a) P1, 190.7 Å³ per formula unit, energy above the lowest 66.7 kJ/mol; a = 6.028 Å, b = 6.037 Å, c = 6.641 Å, α = 91.6 °, β = 111.5 °, γ = 118.8 °
   Ba: 8 O at 2.56–3.62 Å
   Mg: 3 O at 1.90 Å
   Mn: 5 O at 2.04–2.53 Å
   W: 3 O at 1.77–1.80 Å
   O: 0 to 1 Mg at 1.90 Å, 0 to 1 Mn at 2.04–2.53 Å, 2 to 3 Ba at 2.56–3.62 Å, 0 to 1 W at 1.77–1.80 Å

b) P1, 162.7 Å³ per formula unit, energy above the lowest 0.0 kJ/mol; a = 5.488 Å, b = 5.589 Å, c = 6.104 Å, α = 110.5 °, β = 107.2 °, γ = 96.3 °
   Ba: 8 to 9 O at 2.60–3.49 Å
   Mg: 5 O at 1.96–2.16 Å
   Mn: 4 O at 2.05–2.12 Å
   W: 6 O at 1.86–2.21 Å
   O: 0 to 1 Mg at 1.96–2.16 Å, 0 to 1 Mn at 2.05–2.12 Å, 1 W at 1.86–2.21 Å, 2 to 4 Ba at 2.60–3.49 Å

* * *

## Crystal structures of Ba2FeWO6 (±6 kJ/mol)

A) I4/mmm, 132.6 Å³ per formula unit, energy above the lowest 0.0 kJ/mol
   Ba: 12 O at 2.86 Å
   Fe: 6 O at 2.11 Å
   W: 6 O at 1.93 Å
   O: 1 W at 1.93 Å, 1 Fe at 2.13 Å, 4 Ba at 2.86 Å
   O: 1 W at 1.93 Å, 1 Fe at 2.11 Å, 4 Ba at 2.87 Å
B) Fm-3m, 132.6 Å³ per formula unit, energy above the lowest 0.0 kJ/mol
   Ba: 12 O at 2.86 Å
   Fe: 6 O at 2.12 Å
   W: 6 O at 1.93 Å
   O: 1 W at 1.93 Å, 1 Fe at 2.12 Å, 4 Ba at 2.86 Å

* * *

## Crystal structures of BaWN3 (±7 meV/atom)

a) P2_1/c, 81.2 Å³ per formula unit, relative energy 0 meV/atom
   Ba: 10 N at 2.83–3.51 Å
   W: 4 N at 1.77–1.94 Å
   N: 2 W at 1.92–1.94 Å, 2 Ba at 2.83–2.86 Å
   N: 1 N at 1.37 Å, 1 W at 1.89 Å, 4 Ba at 2.84–3.51 Å
   N: 1 W at 1.77 Å, 4 Ba at 2.85–2.99 Å

b) C2/m, 83.4 Å³ per formula unit, relative energy 6 meV/atom
   Ba: 8 N at 2.65–3.33 Å
   W: 5 N at 1.78–2.06 Å
   N: 1 W at 1.78 Å, 3 Ba at 2.65–3.33 Å
   N: 1 N at 1.33 Å, 1 W at 1.90 Å, 4 Ba at 2.90–2.98 Å
   N: 3 W at 2.01–2.06 Å, 1 Ba at 2.72 Å